Relaxed crystal structure (calculated, ±0.03 eV per atom)

### Eu3Sb4S9
Space group P2_12_12_1 (No. 19), 64 atoms in the conventional cell
Cell: a = 4.021 Å, b = 16.186 Å, c = 23.767 Å
Eu ×4 at 0.9940 0.5771 0.1743; neighbours 8 S at 2.97–3.15 Å
Eu ×4 at 0.4740 0.1933 0.7668; neighbours 8 S at 2.99–3.21 Å
Eu ×4 at 0.9780 0.3747 0.0552; neighbours 8 S at 2.97–3.16 Å
Sb ×4 at 0.0767 0.7157 0.8931; neighbours 3 S at 2.45–2.60 Å
Sb ×4 at 0.0712 0.8410 0.6043; neighbours 4 S at 2.43–2.92 Å
Sb ×4 at 0.5488 0.5879 0.0072; neighbours 4 S at 2.44–2.82 Å
Sb ×4 at 0.5841 0.9984 0.1784; neighbours 3 S at 2.42–2.55 Å
S ×4 at 0.4951 0.8130 0.9309; neighbours 2 Sb at 2.47–2.82 Å, 1 Eu at 3.07 Å
S ×4 at 0.5111 0.7122 0.1967; neighbours 1 Sb at 2.45 Å, 4 Eu at 2.97–3.07 Å
S ×4 at 0.0049 0.5055 0.9664; neighbours 2 Sb at 2.47–2.74 Å, 1 Eu at 2.99 Å
S ×4 at 0.9961 0.9969 0.9083; neighbours 1 Sb at 2.44 Å, 4 Eu at 2.97–3.07 Å
S ×4 at 0.0000 0.8863 0.1521; neighbours 2 Sb at 2.55–2.60 Å, 1 Eu at 3.02 Å
S ×4 at 0.4889 0.3845 0.8024; neighbours 2 Sb at 2.54–2.92 Å, 2 Eu at 3.11–3.21 Å
S ×4 at 0.0302 0.5471 0.7249; neighbours 1 Sb at 2.42 Å, 4 Eu at 3.02–3.15 Å
S ×4 at 0.4626 0.3007 0.1373; neighbours 1 Sb at 2.43 Å, 4 Eu at 3.01–3.09 Å
S ×4 at 0.4674 0.3110 0.9640; neighbours 2 Sb at 2.51–2.75 Å, 3 Eu at 3.04–3.16 Å
Volume 386.7 Å³ per formula unit, formation energy -18.49 eV per formula unit